Crystal structures (computed, ±1.2 kcal/mol per atom)

CeZn5
Space group P6/mmm (No. 191), 6 atoms in the conventional cell
Cell: a = 5.385 Å, c = 4.238 Å
Ce ×1; neighbours 18 Zn at 3.11–3.43 Å, 2 Ce at 4.24 Å
Zn ×3; neighbours 8 Zn at 2.63–2.69 Å, 4 Ce at 3.43 Å
Zn ×2; neighbours 6 Zn at 2.63 Å, 3 Ce at 3.11 Å
Volume 106.4 Å³ per formula unit, formation energy -45 kcal/mol
Same arrangement of atoms: SrZn5, NdZn5, Be5Zr, PrZn5

---

CeZn11
Space group I4_1/amd (No. 141), 48 atoms in the conventional cell
Cell: a = 10.592 Å, c = 6.825 Å
Ce ×4; neighbours 22 Zn at 3.27–3.68 Å
Zn ×32; neighbours 10 Zn at 2.58–2.97 Å, 2 Ce at 3.27–3.39 Å
Zn ×8; neighbours 10 Zn at 2.59–2.78 Å, 2 Ce at 3.68 Å
Zn ×4; neighbours 12 Zn at 2.78–2.87 Å, 2 Ce at 3.41 Å
Volume 191.4 Å³ per formula unit, formation energy -66 kcal/mol
Same arrangement of atoms: EuCd11, CaZn11, SrCd11, SrZn11

---

Ce2Zn17
Space group R-3m (No. 166), 57 atoms in the conventional cell
Cell: a = 9.021 Å, c = 13.222 Å
Ce ×6; neighbours 19 Zn at 3.14–3.46 Å, 1 Ce at 4.33 Å
Zn ×6; neighbours 13 Zn at 2.61–2.95 Å, 1 Ce at 3.14 Å
Zn ×9; neighbours 10 Zn at 2.59–2.75 Å, 2 Ce at 3.44 Å
Zn ×18; neighbours 10 Zn at 2.59–2.95 Å, 2 Ce at 3.20 Å
Zn ×18; neighbours 9 Zn at 2.57–2.87 Å, 3 Ce at 3.24–3.46 Å
Volume 310.6 Å³ per formula unit, formation energy -123 kcal/mol
Same arrangement of atoms: Pr2Zn17, Dy2Zn17, Ba2Mg17, Y2Zn17

---

Ce13Zn58
Space group P6_3/mmc (No. 194), 142 atoms in the conventional cell
Cell: a = 14.528 Å, c = 14.017 Å
Ce ×12; neighbours 18 Zn at 3.04–3.86 Å, 1 Ce at 4.64 Å
Ce ×6; neighbours 17 Zn at 3.06–3.65 Å, 2 Ce at 4.52 Å
Ce ×6; neighbours 17 Zn at 3.05–3.86 Å, 6 Ce at 4.52–4.75 Å
Ce ×2; neighbours 14 Zn at 2.93–3.50 Å, 6 Ce at 4.75 Å
Zn ×12; neighbours 6 Zn at 2.56–2.73 Å, 4 Ce at 3.04–3.13 Å
Zn ×24; neighbours 5 Zn at 2.58–3.01 Å, 4 Ce at 3.08–3.28 Å
Zn ×12; neighbours 6 Zn at 2.60–2.93 Å, 5 Ce at 2.93–3.86 Å
Zn ×6; neighbours 10 Zn at 2.59–2.76 Å, 2 Ce at 3.24 Å
Zn ×4; neighbours 9 Zn at 2.64–2.67 Å, 3 Ce at 3.28 Å
Zn ×12; neighbours 6 Zn at 2.62–2.94 Å, 4 Ce at 3.14–3.26 Å
Zn ×12; neighbours 8 Zn at 2.58–3.02 Å, 4 Ce at 3.18–3.32 Å
Zn ×12; neighbours 8 Zn at 2.57–3.03 Å, 3 Ce at 3.06–3.21 Å
Zn ×6; neighbours 8 Zn at 2.57–2.68 Å, 6 Ce at 3.65–3.86 Å
Zn ×12; neighbours 7 Zn at 2.60–2.87 Å, 3 Ce at 3.13–3.18 Å
Zn ×2; neighbours 6 Zn at 2.73 Å, 3 Ce at 3.16 Å
Zn ×2; neighbours 6 Zn at 2.74 Å, 5 Ce at 3.21–3.50 Å
Volume 1281.0 Å³ per formula unit, formation energy -531 kcal/mol
Same arrangement of atoms: Pr13Zn58

---

Ce3Zn22
Space group I4_1/amd (No. 141), 100 atoms in the conventional cell
Cell: a = 8.868 Å, c = 21.218 Å
Ce ×8; neighbours 18 Zn at 3.10–3.64 Å, 2 Ce at 4.44 Å
Ce ×4; neighbours 20 Zn at 3.13–3.46 Å
Zn ×32; neighbours 9 Zn at 2.56–2.79 Å, 3 Ce at 3.27–3.43 Å
Zn ×16; neighbours 9 Zn at 2.56–2.80 Å, 3 Ce at 3.23–3.64 Å
Zn ×16; neighbours 10 Zn at 2.62–2.90 Å, 2 Ce at 3.13–3.18 Å
Zn ×16; neighbours 10 Zn at 2.61–2.90 Å, 2 Ce at 3.10–3.22 Å
Zn ×8; neighbours 10 Zn at 2.61–2.64 Å, 2 Ce at 3.46 Å
Volume 417.2 Å³ per formula unit, formation energy -171 kcal/mol

---

Cl2
Space group Cmce (No. 64), 8 atoms in the conventional cell
Cell: a = 6.069 Å, b = 4.440 Å, c = 8.088 Å
Cl ×8; neighbours 1 Cl at 1.99 Å
Volume 54.5 Å³ per formula unit, formation energy -7 kcal/mol

---

CoCl2
Space group R-3m (No. 166), 9 atoms in the conventional cell
Cell: a = 3.541 Å, c = 17.242 Å
Co ×3; neighbours 6 Cl at 2.44 Å
Cl ×6; neighbours 3 Co at 2.44 Å
Volume 62.4 Å³ per formula unit, formation energy -75 kcal/mol
Same arrangement of atoms: MoO2, GeI2, MnCl2, NiO2

---

Co3Cl
Space group I4mm (No. 107), 8 atoms in the conventional cell
Cell: a = 4.271 Å, c = 5.660 Å
Co ×4; neighbours 2 Cl at 2.24 Å, 2 Co at 2.47 Å
Co ×2; neighbours 1 Cl at 2.26 Å, 4 Co at 2.47 Å
Cl ×2; neighbours 5 Co at 2.24–2.26 Å
Volume 51.6 Å³ per formula unit, formation energy 59 kcal/mol